Relaxed crystal structures (calculated, from a machine-learned potential, ±0.05 eV/atom)

NiP3
Space group Im-3 (No. 204), 32 atoms in the conventional cell
Cell: a = 7.790 Å
Ni ×8 at 0.2500 0.7500 0.7500
P ×24 at 0.1441 0.5000 0.6421
Volume 59.1 Å³ per formula unit, formation energy -0.322 eV/atom

NiP2
Space group Pa-3 (No. 205), 12 atoms in the conventional cell
Cell: a = 5.434 Å
Ni ×4 at 0.0000 0.5000 0.5000
P ×8 at 0.3842 0.1158 0.8842
Volume 40.1 Å³ per formula unit, formation energy -0.421 eV/atom

NiP
Space group Pbca (No. 61), 16 atoms in the conventional cell
Cell: a = 4.885 Å, b = 6.861 Å, c = 6.001 Å
Ni ×8 at 0.9874 0.6016 0.3068
P ×8 at 0.8271 0.8867 0.4421
Volume 25.1 Å³ per formula unit, formation energy -0.451 eV/atom

NiPdP
Space group P-62m (No. 189), 9 atoms in the conventional cell
Cell: a = 6.003 Å, c = 3.563 Å
Ni ×3 at 0.0000 0.2542 0.5000
P ×2 at 0.6667 0.3333 0.5000
P ×1 at 0.0000 0.0000 0.0000
Pd ×3 at 0.0000 0.5950 0.0000
Volume 37.1 Å³ per formula unit, formation energy -0.505 eV/atom

Ni2PdP
Space group Cmcm (No. 63), 16 atoms in the conventional cell
Cell: a = 3.448 Å, b = 8.372 Å, c = 6.537 Å
Ni ×8 at 0.0000 0.1459 0.5545
P ×4 at 0.5000 0.2316 0.7500
Pd ×4 at 0.0000 0.4450 0.7500
Volume 47.2 Å³ per formula unit, formation energy -0.522 eV/atom

Pr2Ni7P4
Space group Pmn2_1 (No. 31), 26 atoms in the conventional cell
Cell: a = 3.749 Å, b = 9.207 Å, c = 10.401 Å
Pr ×2 at 0.5000 0.0628 0.0021
Pr ×2 at 0.5000 0.4400 0.7830
Ni ×2 at 0.5000 0.0828 0.3075
Ni ×2 at 0.5000 0.8175 0.2620
Ni ×2 at 0.5000 0.7539 0.9028
Ni ×2 at 0.5000 0.4025 0.0833
Ni ×2 at 0.5000 0.4385 0.4792
Ni ×2 at 0.5000 0.7739 0.6719
Ni ×2 at 0.5000 0.1942 0.5737
P ×2 at 0.5000 0.0234 0.7188
P ×2 at 0.5000 0.3168 0.2871
P ×2 at 0.5000 0.6565 0.0903
P ×2 at 0.5000 0.6868 0.4694
Volume 179.5 Å³ per formula unit, formation energy -0.914 eV/atom